# Ca2MgN2 polymorphs (computed, ±0.8 kcal/mol)

1) P2_1/c, 78.1 Å³ per formula unit, energy above the lowest 0.0 kcal/mol; a = 6.262 Å, b = 8.119 Å, c = 6.190 Å, β = 96.7 °
   Ca (0.063, 0.132, 0.202): 4 N at 2.43–2.50 Å
   Ca (0.664, 0.368, 0.054): 4 N at 2.37–2.47 Å
   Mg (0.371, 0.386, 0.389): 4 N at 2.12–2.25 Å
   N (0.271, 0.905, 0.059): 2 Mg at 2.13–2.24 Å, 4 Ca at 2.37–2.50 Å
   N (0.275, 0.345, 0.054): 2 Mg at 2.12–2.25 Å, 4 Ca at 2.43–2.47 Å
2) I4/mmm, 84.7 Å³ per formula unit, energy above the lowest 11.9 kcal/mol; a = 3.561 Å, c = 13.353 Å
   Ca (0.000, 0.000, 0.669): 5 N at 2.47–2.54 Å
   Mg (0.000, 0.000, 0.000): 2 N at 1.95 Å
   N (0.000, 0.000, 0.854): 1 Mg at 1.95 Å, 5 Ca at 2.47–2.54 Å


# Ca2MgSi2O7 polymorphs (±8 kJ/mol)

1) P-42_1m, 151.2 Å³ per formula unit, relative energy 1.1 kJ/mol
   Ca: 8 O at 2.40–2.70 Å
   Mg: 4 O at 1.91 Å
   Si: 4 O at 1.60–1.66 Å
   O: 1 to 2 Si at 1.60–1.66 Å, 0 to 1 Mg at 1.91 Å, 2 to 3 Ca at 2.40–2.70 Å

2) P2_1/c, 146.1 Å³ per formula unit, relative energy 0.0 kJ/mol
   Ca: 7 to 8 O at 2.28–2.99 Å
   Mg: 4 O at 1.90–1.96 Å
   Si: 4 O at 1.61–1.67 Å
   O: 1 to 2 Si at 1.61–1.67 Å, 0 to 1 Mg at 1.90–1.96 Å, 1 to 3 Ca at 2.28–2.99 Å

3) P-42_1m, 156.8 Å³ per formula unit, relative energy 177.7 kJ/mol
   Ca: 7 O at 2.27–2.69 Å
   Mg: 4 O at 1.96 Å
   Si: 4 O at 1.59–1.68 Å
   O: 1 to 2 Si at 1.59–1.68 Å, 0 to 1 Mg at 1.96 Å, 2 Ca at 2.27–2.69 Å


# Ca2Mn2B4O13 polymorphs (±7 meV/atom)

a) Pmc2_1, 223.7 Å³ per formula unit, relative energy 0 meV/atom; a = 8.682 Å, b = 11.855 Å, c = 8.695 Å
   Ca: 8 O at 2.27–2.53 Å
   Mn: 5 to 6 O at 1.73–2.67 Å, 0 to 2 Mn at 2.76–2.79 Å
   B: 3 to 4 O at 1.36–1.52 Å
   O: 0 to 1 O at 1.51 Å, 0 to 2 B at 1.36–1.52 Å, 0 to 2 Ca at 2.27–2.53 Å, 0 to 2 Mn at 1.73–2.67 Å

b) Pm, 221.4 Å³ per formula unit, relative energy 0 meV/atom; a = 8.720 Å, b = 8.605 Å, c = 11.803 Å, β = 90.2 °
   Ca: 8 O at 2.28–2.56 Å
   Mn: 5 to 6 O at 1.71–2.54 Å, 0 to 2 Mn at 2.74–2.81 Å
   B: 3 to 4 O at 1.35–1.51 Å
   O: 0 to 1 O at 1.50 Å, 0 to 2 B at 1.35–1.51 Å, 0 to 2 Ca at 2.28–2.56 Å, 0 to 2 Mn at 1.71–2.54 Å


# Ca2Mn2O5 polymorphs (±1.4 kcal/mol)

1) Cm, 108.8 Å³ per formula unit, relative energy 7.5 kcal/mol; a = 7.598 Å, b = 14.960 Å, c = 5.324 Å, β = 134.0 °
   Ca: 8 to 9 O at 2.26–3.12 Å
   Mn: 4 to 6 O at 1.87–2.06 Å
   O: 2 Mn at 1.87–2.06 Å, 2 to 4 Ca at 2.26–3.12 Å
2) Pmn2_1, 111.2 Å³ per formula unit, relative energy 22.8 kcal/mol; a = 8.123 Å, b = 5.304 Å, c = 5.161 Å
   Ca: 8 O at 2.22–3.12 Å
   Mn: 5 O at 1.90–1.96 Å
   O: 2 Mn at 1.90–1.96 Å, 3 to 4 Ca at 2.22–3.12 Å
3) Pbam, 102.9 Å³ per formula unit, relative energy 0.0 kcal/mol; a = 5.413 Å, b = 10.035 Å, c = 3.788 Å
   Ca: 10 O at 2.38–2.89 Å
   Mn: 5 O at 1.86–2.07 Å
   O: 2 Mn at 1.86–2.07 Å, 4 Ca at 2.38–2.89 Å
4) P1, 110.5 Å³ per formula unit, relative energy 16.3 kcal/mol; a = 5.495 Å, b = 7.438 Å, c = 10.812 Å, α = 90.1 °, β = 90.8 °, γ = 90.2 °
   Ca: 7 to 9 O at 2.24–3.12 Å
   Mn: 4 to 6 O at 1.84–2.20 Å
   O: 2 Mn at 1.84–2.20 Å, 2 to 4 Ca at 2.24–3.12 Å


# Ca2Mn3H6P3O17 polymorphs (±20 kJ/mol)

a) P2_1/c, 333.6 Å³ per formula unit, relative energy 579.8 kJ/mol; a = 9.508 Å, b = 12.941 Å, c = 11.447 Å, β = 108.7 °
   Ca: 7 O at 2.24–2.62 Å
   Mn: 6 O at 1.88–2.25 Å
   P: 4 O at 1.49–1.60 Å
   H: 0 to 1 O at 0.96–0.99 Å, 0 to 1 H at 0.74 Å
   O: 0 to 1 P at 1.49–1.60 Å, 0 to 2 Ca at 2.24–2.62 Å, 0 to 3 Mn at 1.88–2.25 Å, 0 to 2 H at 0.96–0.99 Å, 0 to 1 O at 1.50 Å

b) P2_1/c, 313.7 Å³ per formula unit, relative energy 0.0 kJ/mol; a = 8.764 Å, b = 13.218 Å, c = 11.055 Å, β = 101.6 °
   Ca: 7 to 8 O at 2.22–2.96 Å
   Mn: 6 O at 1.86–2.24 Å
   P: 4 O at 1.49–1.57 Å
   H: 1 O at 0.96–0.99 Å
   O: 0 to 1 P at 1.49–1.57 Å, 0 to 2 Ca at 2.22–2.96 Å, 0 to 3 Mn at 1.86–2.24 Å, 0 to 2 H at 0.96–0.99 Å


# Ca2MnAlO5 polymorphs (±6 kJ/mol)

a) Pm, 105.5 Å³ per formula unit, relative energy 91.0 kJ/mol; a = 7.473 Å, b = 7.484 Å, c = 7.547 Å, β = 90.1 °
   Ca: 8 to 10 O at 2.29–2.99 Å
   Mn: 5 to 6 O at 1.85–2.24 Å
   Al: 4 to 5 O at 1.71–1.89 Å
   O: 0 to 2 Mn at 1.85–2.24 Å, 2 to 4 Ca at 2.29–2.99 Å, 0 to 2 Al at 1.71–1.89 Å
b) Ima2, 106.5 Å³ per formula unit, relative energy 0.0 kJ/mol; a = 14.839 Å, b = 5.487 Å, c = 5.232 Å
   Ca: 8 O at 2.29–2.88 Å
   Mn: 6 O at 1.90–2.24 Å
   Al: 4 O at 1.74–1.80 Å
   O: 0 to 2 Al at 1.74–1.80 Å, 2 to 4 Ca at 2.29–2.88 Å, 0 to 2 Mn at 1.90–2.24 Å